Reactions of solids, 0 K (calculated, machine-learned potential)

Na2O + 3 Ta2O5 → 2 NaTa3O8   -3.65 ± 0.4 eV
P2O5 + 3 CuO → Cu3P2O8   -2.95 ± 0.2 eV